Mixtures of solids and their lowest-energy products at 0 K (computed, from a machine-learned potential)

SnCl2 + WCl6 ⟶ SnCl4 + WCl4
Formation energies (kJ/mol): SnCl2 -334; WCl6 -613; SnCl4 -547; WCl4 -467.
ΔE = 1×(-547) + 1×(-467) − 1×(-334) − 1×(-613) = -67 ± 7 kJ/mol

YF3 + ErF3: no products of lower energy found

ZrO2 + Cd: no products of lower energy found

PCl3 + Tb ⟶ P + TbCl3
Formation energies (kJ/mol): PCl3 -319.3; Tb 0.0; P 0.0; TbCl3 -1012.5.
ΔE = 1×(0.0) + 1×(-1012.5) − 1×(-319.3) − 1×(0.0) ≈ -693 ± 10 kJ/mol